Crystal structures (computed, machine-learned potential, ±1.2 kcal/mol per atom)

### MgMnSi2O6
Space group C2/c (No. 15), 40 atoms in the conventional cell
Cell: a = 10.156 Å, b = 8.921 Å, c = 5.368 Å, β = 112.35 °
Mg ×4 at 0.5000 0.7603 0.7500; neighbours 6 O at 2.00–2.38 Å
Mn ×4 at 0.5000 0.3996 0.7500; neighbours 6 O at 2.08–2.28 Å
Si ×8 at 0.2935 0.9122 0.3081; neighbours 4 O at 1.59–1.66 Å
O ×8 at 0.3465 0.0272 0.1242; neighbours 2 Si at 1.65 Å, 1 Mg at 2.38 Å
O ×8 at 0.3804 0.7597 0.3562; neighbours 1 Si at 1.59 Å, 1 Mg at 2.00 Å, 1 Mn at 2.08 Å
O ×8 at 0.1222 0.0973 0.6763; neighbours 1 Si at 1.61 Å, 1 Mg at 2.05 Å, 2 Mn at 2.15–2.28 Å
Volume 112.5 Å³ per formula unit, formation energy -689 kcal/mol

---

### Ba2MgSmNbO6
Space group R3m (No. 160), 33 atoms in the conventional cell
Cell: a = 5.924 Å, c = 18.414 Å
Ba ×3 at 0.0000 0.0000 0.2832; neighbours 9 O at 2.75–2.98 Å
Ba ×3 at 0.6667 0.3333 0.0318; neighbours 9 O at 2.56–3.02 Å
Sm ×3 at 0.3333 0.6667 0.1649; neighbours 6 O at 2.54–2.63 Å
Mg ×3 at 0.6667 0.3333 0.2065; neighbours 3 O at 1.95 Å
Nb ×3 at 0.0000 0.0000 0.0185; neighbours 6 O at 1.88–2.22 Å
O ×9 at 0.1631 0.8369 0.0651; neighbours 1 Nb at 1.88 Å, 1 Sm at 2.54 Å, 3 Ba at 2.75–3.02 Å
O ×9 at 0.9771 0.4885 0.2676; neighbours 1 Mg at 1.95 Å, 1 Nb at 2.22 Å, 3 Ba at 2.56–2.98 Å, 1 Sm at 2.63 Å
Volume 186.5 Å³ per formula unit, formation energy -710 kcal/mol
Same arrangement of atoms: Ba2MgDyNbO6, Ba2MgYbNbO6, Ba2MgHoNbO6, Ba2MgPrNbO6

---

### NaCoCPO7
Space group P2_1 (No. 4), 22 atoms in the conventional cell
Cell: a = 4.955 Å, b = 5.983 Å, c = 9.058 Å, β = 90.97 °
Na ×2 at 0.7102 0.0694 0.7338; neighbours 7 O at 2.24–2.92 Å
Co ×2 at 0.2719 0.7424 0.8426; neighbours 6 O at 1.80–1.93 Å
P ×2 at 0.2062 0.2479 0.9347; neighbours 4 O at 1.51–1.55 Å
C ×2 at 0.1635 0.7428 0.5918; neighbours 3 O at 1.21–1.33 Å
O ×2 at 0.8972 0.2341 0.5379; neighbours 1 C at 1.21 Å, 1 Na at 2.24 Å
O ×2 at 0.4080 0.7471 0.6501; neighbours 1 C at 1.31 Å, 1 Co at 1.88 Å, 1 Na at 2.55 Å
O ×2 at 0.9918 0.7484 0.7024; neighbours 1 C at 1.33 Å, 1 Co at 1.87 Å, 1 Na at 2.39 Å
O ×2 at 0.2712 0.4422 0.8279; neighbours 1 P at 1.55 Å, 1 Co at 1.80 Å
O ×2 at 0.2752 0.0515 0.8314; neighbours 1 P at 1.54 Å, 1 Co at 1.85 Å, 2 Na at 2.35–2.92 Å
O ×2 at 0.6281 0.7563 0.9240; neighbours 1 P at 1.51 Å, 1 Co at 1.90 Å, 1 Na at 2.58 Å
O ×2 at 0.9039 0.2401 0.9685; neighbours 1 P at 1.53 Å, 1 Co at 1.93 Å, 1 Na at 2.53 Å
Volume 134.2 Å³ per formula unit, formation energy -440 kcal/mol

---

### Li2V2F7
Space group P-1 (No. 2), 22 atoms in the conventional cell
Cell: a = 6.365 Å, b = 6.801 Å, c = 7.209 Å, α = 113.39 °, β = 94.78 °, γ = 110.51 °
Li ×2 at 0.0981 0.1799 0.7993; neighbours 4 F at 1.83–2.13 Å
Li ×2 at 0.3285 0.7570 0.1178; neighbours 5 F at 1.92–2.15 Å
V ×2 at 0.2245 0.7315 0.5709; neighbours 6 F at 2.00–2.13 Å
V ×2 at 0.3568 0.3311 0.2542; neighbours 6 F at 1.84–2.05 Å
F ×2 at 0.1232 0.7584 0.3151; neighbours 2 Li at 1.83–2.01 Å, 1 V at 2.00 Å
F ×2 at 0.1950 0.0078 0.1211; neighbours 1 V at 1.84 Å, 2 Li at 2.13–2.15 Å
F ×2 at 0.0984 0.3619 0.3781; neighbours 3 V at 1.97–2.13 Å
F ×2 at 0.3564 0.6780 0.8167; neighbours 2 V at 1.95–2.11 Å, 1 Li at 2.06 Å
F ×2 at 0.2740 0.4291 0.0629; neighbours 1 V at 1.87 Å, 2 Li at 1.87–2.00 Å
F ×2 at 0.3418 0.0783 0.7576; neighbours 2 Li at 1.91–1.92 Å, 1 V at 2.00 Å
F ×2 at 0.5165 0.6758 0.4821; neighbours 3 V at 2.03–2.12 Å
Volume 129.5 Å³ per formula unit, formation energy -768 kcal/mol

---

### Mg6TiV
Space group Amm2 (No. 38), 16 atoms in the conventional cell
Cell: a = 4.865 Å, b = 6.100 Å, c = 10.970 Å
Mg ×4 at 0.5000 0.7420 0.0798; neighbours 8 Mg at 2.95–3.16 Å, 2 V at 2.98–3.30 Å, 2 Ti at 3.07 Å
Mg ×2 at 0.5000 0.0000 0.3292; neighbours 10 Mg at 3.00–3.16 Å, 2 V at 3.05 Å
Mg ×4 at 0.0000 0.2591 0.4208; neighbours 8 Mg at 2.94–3.19 Å, 2 Ti at 2.97–3.31 Å, 2 V at 3.07 Å
Mg ×2 at 0.0000 0.0000 0.1684; neighbours 10 Mg at 3.00–3.19 Å, 2 Ti at 3.06 Å
Ti ×2 at 0.0000 0.5000 0.1857; neighbours 2 V at 2.82 Å, 10 Mg at 2.97–3.31 Å
V ×2 at 0.5000 0.5000 0.3153; neighbours 2 Ti at 2.82 Å, 10 Mg at 2.98–3.30 Å
Volume 162.8 Å³ per formula unit, formation energy 37 kcal/mol

---

### CuBiP2Se6
Space group P-31c (No. 163), 20 atoms in the conventional cell
Cell: a = 6.510 Å, c = 13.202 Å
Cu ×2 at 0.0000 0.0000 0.7500; neighbours 6 Se at 2.69 Å
Bi ×2 at 0.3333 0.6667 0.7500; neighbours 6 Se at 2.95 Å
P ×4 at 0.6667 0.3333 0.8351; neighbours 3 Se at 2.19 Å, 1 P at 2.25 Å
Se ×12 at 0.6716 0.9704 0.1183; neighbours 1 P at 2.19 Å, 1 Cu at 2.69 Å, 1 Bi at 2.95 Å
Volume 242.3 Å³ per formula unit, formation energy -46 kcal/mol
Same arrangement of atoms: AgTmP2Se6, AgInP2S6, AgScP2Se6, AgScP2S6